# Crystal structures of SnP4O11 (calculated, machine-learned potential, ±7 meV/atom)

A) P2_1/c, 226.0 Å³ per formula unit, energy above the lowest 4 meV/atom; a = 5.459 Å, b = 22.410 Å, c = 7.558 Å, β = 102.1 °
   Sn: 6 O at 2.22–2.83 Å
   P: 4 O at 1.45–1.64 Å
   O: 1 to 2 P at 1.45–1.64 Å, 0 to 1 Sn at 2.22–2.83 Å

B) Cmce, 242.9 Å³ per formula unit, energy above the lowest 2 meV/atom; a = 13.114 Å, b = 12.357 Å, c = 11.993 Å
   Sn: 6 O at 2.21–2.80 Å
   P: 4 O at 1.45–1.63 Å
   O: 1 to 2 P at 1.45–1.63 Å, 0 to 1 Sn at 2.21–2.80 Å

C) P-1, 218.8 Å³ per formula unit, energy above the lowest 0 meV/atom; a = 9.722 Å, b = 9.733 Å, c = 10.205 Å, α = 72.1 °, β = 72.4 °, γ = 87.1 °
   Sn: 5 O at 2.19–2.83 Å
   P: 4 O at 1.45–1.64 Å
   O: 1 to 2 P at 1.45–1.64 Å, 0 to 1 Sn at 2.19–2.83 Å